Crystal structures (calculated, from a machine-learned potential, ±0.05 eV per atom)

Al2O3
Space group P1 (No. 1), 100 atoms in the conventional cell
Cell: a = 10.001 Å, b = 10.070 Å, c = 10.452 Å, α = 91.02 °, β = 90.92 °, γ = 96.46 °
Al: neighbours 4 to 6 O at 1.67–2.32 Å
O: neighbours 2 to 4 Al at 1.67–2.32 Å
Volume 52.3 Å³ per formula unit, formation energy −16.24 eV per formula unit

K4MgTi2O6
Space group P1 (No. 1), 13 atoms in the conventional cell
Cell: a = 5.626 Å, b = 6.632 Å, c = 6.797 Å, α = 105.32 °, β = 102.83 °, γ = 100.21 °
K ×1 at 0.9262 0.0574 0.5156
K ×1 at 0.7290 0.4575 0.0521
K ×1 at 0.2989 0.7825 0.4490
K ×1 at 0.1997 0.5414 0.9161
Mg ×1 at 0.6522 0.4816 0.5248
Ti ×1 at 0.2429 0.0891 0.0723
Ti ×1 at 0.6856 0.9332 0.9665
O ×1 at 0.3676 0.3589 0.2583
O ×1 at 0.5653 0.6748 0.7629
O ×1 at 0.3996 0.0716 0.8563
O ×1 at 0.9943 0.8838 0.1313
O ×1 at 0.9280 0.1359 0.9151
O ×1 at 0.5106 0.9386 0.1735
Volume 230.9 Å³ per formula unit, formation energy −30.09 eV per formula unit

Li2Co4O5
Space group P1 (No. 1), 33 atoms in the conventional cell
Cell: a = 5.942 Å, b = 5.966 Å, c = 10.302 Å, α = 78.58 °, β = 78.61 °, γ = 61.55 °
Li ×1 at 0.9419 0.9103 0.0541
Li ×1 at 0.0874 0.1223 0.9178
Li ×1 at 0.9673 0.4264 0.0602
Li ×1 at 0.4092 0.9920 0.0533
Li ×1 at 0.3224 0.2679 0.7135
Li ×1 at 0.7214 0.7608 0.9490
Co ×1 at 0.5091 0.4488 0.0243
Co ×1 at 0.7871 0.7981 0.7348
Co ×1 at 0.7434 0.2330 0.2565
Co ×1 at 0.0203 0.0079 0.4998
Co ×1 at 0.7955 0.2796 0.7424
Co ×1 at 0.2427 0.7351 0.2506
Co ×1 at 0.2411 0.2349 0.2552
Co ×1 at 0.2885 0.8101 0.7466
Co ×1 at 0.0207 0.5097 0.5021
Co ×1 at 0.5153 0.0147 0.4978
Co ×1 at 0.5129 0.5150 0.5003
Co ×1 at 0.7395 0.7360 0.2598
O ×1 at 0.6426 0.6492 0.6266
O ×1 at 0.4274 0.9650 0.8579
O ×1 at 0.8103 0.4440 0.8878
O ×1 at 0.8794 0.8638 0.3792
O ×1 at 0.6661 0.1538 0.6135
O ×1 at 0.0837 0.0899 0.1321
O ×1 at 0.9431 0.9211 0.8600
O ×1 at 0.1566 0.6445 0.6278
O ×1 at 0.8812 0.3785 0.3734
O ×1 at 0.3734 0.8772 0.3774
O ×1 at 0.1534 0.1547 0.6145
O ×1 at 0.1434 0.5698 0.1209
O ×1 at 0.3861 0.3766 0.3742
O ×1 at 0.5972 0.1023 0.1333
O ×1 at 0.6095 0.6260 0.1303
Volume 104.2 Å³ per formula unit, formation energy −14.93 eV per formula unit

Mg3Si4
Space group Pm (No. 6), 14 atoms in the conventional cell
Cell: a = 7.399 Å, b = 3.649 Å, c = 10.300 Å, β = 106.43 °
Mg ×1 at 0.6965 0.5000 0.5237
Mg ×1 at 0.8504 0.0000 0.8043
Mg ×1 at 0.5455 0.0000 0.9252
Mg ×1 at 0.2024 0.5000 0.7708
Mg ×1 at 0.3451 0.0000 0.5244
Mg ×1 at 0.0566 0.0000 0.2301
Si ×1 at 0.5429 0.5000 0.7223
Si ×1 at 0.0301 0.5000 0.4459
Si ×1 at 0.5368 0.0000 0.2957
Si ×1 at 0.7344 0.5000 0.2683
Si ×1 at 0.8003 0.5000 0.0558
Si ×1 at 0.3098 0.0000 0.0730
Si ×1 at 0.9955 0.0000 0.5924
Si ×1 at 0.1002 0.5000 0.0148
Volume 133.4 Å³ per formula unit, formation energy 0.55 eV per formula unit

Sr6Cu3La14Mn17O60
Space group P1 (No. 1), 100 atoms in the conventional cell
Cell: a = 5.417 Å, b = 5.426 Å, c = 44.630 Å, α = 86.69 °, β = 86.85 °, γ = 60.76 °
Sr: neighbours 12 O at 2.49–3.02 Å
La: neighbours 12 O at 2.41–3.24 Å
Mn: neighbours 6 O at 1.84–2.00 Å
Cu: neighbours 6 O at 1.96–2.15 Å
O: neighbours 1 to 2 Mn at 1.84–2.00 Å, 2 to 4 La at 2.41–3.24 Å, 0 to 2 Sr at 2.49–3.02 Å, 0 to 1 Cu at 1.96–2.15 Å
Volume 1142.1 Å³ per formula unit, formation energy −278.92 eV per formula unit

Tl2Ba2Zn2Cr3O10
Space group Pm (No. 6), 19 atoms in the conventional cell
Cell: a = 3.835 Å, b = 3.822 Å, c = 18.761 Å, β = 91.91 °
Ba ×1 at 0.7874 0.0000 0.3043
Ba ×1 at 0.1878 0.5000 0.6948
Tl ×1 at 0.2016 0.5000 0.4504
Tl ×1 at 0.7737 0.0000 0.5487
Zn ×1 at 0.2125 0.5000 0.8790
Zn ×1 at 0.7601 0.0000 0.1199
Cr ×1 at 0.7032 0.0000 0.8139
Cr ×1 at 0.2704 0.5000 0.1851
Cr ×1 at 0.2396 0.0000 0.9997
O ×1 at 0.7051 0.5000 0.8325
O ×1 at 0.6880 0.0000 0.7155
O ×1 at 0.2065 0.0000 0.8358
O ×1 at 0.4525 0.5000 0.5698
O ×1 at 0.7421 0.0000 0.0171
O ×1 at 0.7676 0.5000 0.1672
O ×1 at 0.2865 0.5000 0.2835
O ×1 at 0.2674 0.0000 0.1625
O ×1 at 0.5224 0.0000 0.4292
O ×1 at 0.2359 0.5000 0.9820
Volume 274.9 Å³ per formula unit, formation energy −34.79 eV per formula unit


### Li7V3P8O29
Space group P1 (No. 1), 94 atoms in the conventional cell
Cell: a = 9.562 Å, b = 9.616 Å, c = 13.805 Å, α = 90.24 °, β = 90.79 °, γ = 119.52 °
Li: neighbours 3 to 6 O at 1.83–2.47 Å
V: neighbours 6 O at 1.77–2.05 Å
P: neighbours 4 O at 1.48–1.60 Å
O: neighbours 1 to 2 P at 1.48–1.60 Å, 0 to 3 Li at 1.83–2.47 Å, 0 to 1 V at 1.77–2.05 Å
Volume 552.2 Å³ per formula unit, formation energy -120.71 eV per formula unit

### Li2ZrN2
Space group P-3m1 (No. 164), 5 atoms in the conventional cell
Cell: a = 3.268 Å, c = 5.420 Å
Li ×2; neighbours 4 N at 2.08–2.13 Å
Zr ×1; neighbours 6 N at 2.24 Å
N ×2; neighbours 4 Li at 2.08–2.13 Å, 3 Zr at 2.24 Å
Volume 50.1 Å³ per formula unit, formation energy -6.24 eV per formula unit

### Ni4O
Space group Pm-3m (No. 221), 5 atoms in the conventional cell
Cell: a = 3.745 Å
Ni ×1; neighbours 12 Ni at 2.65 Å
Ni ×3; neighbours 2 O at 1.87 Å, 12 Ni at 2.65 Å
O ×1; neighbours 6 Ni at 1.87 Å
Volume 52.5 Å³ per formula unit, formation energy -0.78 eV per formula unit

### Li4Mn3NbO8
Space group P1 (No. 1), 32 atoms in the conventional cell
Cell: a = 5.943 Å, b = 6.066 Å, c = 8.681 Å, α = 90.22 °, β = 91.52 °, γ = 91.62 °
Li ×1; neighbours 5 O at 2.10–2.43 Å
Li ×1; neighbours 4 O at 2.11–2.29 Å
Li ×1; neighbours 6 O at 2.08–2.23 Å
Li ×1; neighbours 6 O at 2.08–2.17 Å
Li ×1; neighbours 5 O at 2.02–2.20 Å
Li ×1; neighbours 6 O at 2.04–2.36 Å
Li ×1; neighbours 5 O at 2.05–2.30 Å
Li ×1; neighbours 6 O at 2.05–2.36 Å
Mn ×1; neighbours 6 O at 1.88–2.29 Å
Mn ×1; neighbours 6 O at 2.10–2.20 Å
Mn ×1; neighbours 6 O at 1.91–2.21 Å
Mn ×1; neighbours 6 O at 2.10–2.20 Å
Mn ×1; neighbours 6 O at 2.09–2.26 Å
Mn ×1; neighbours 6 O at 2.08–2.34 Å
Nb ×1; neighbours 6 O at 1.93–2.09 Å
Nb ×1; neighbours 6 O at 1.94–2.11 Å
O ×1; neighbours 3 Li at 2.06–2.14 Å, 3 Mn at 2.08–2.10 Å
O ×1; neighbours 3 Mn at 1.96–2.13 Å, 2 Li at 2.10–2.20 Å
O ×1; neighbours 3 Mn at 1.88–2.11 Å, 2 Li at 2.08–2.36 Å
O ×1; neighbours 3 Mn at 1.91–2.19 Å, 3 Li at 2.10–2.36 Å
O ×1; neighbours 1 Nb at 1.95 Å, 3 Li at 2.05–2.23 Å, 2 Mn at 2.29–2.34 Å
O ×1; neighbours 1 Nb at 1.98 Å, 3 Li at 2.12–2.24 Å, 2 Mn at 2.17–2.21 Å
O ×1; neighbours 1 Nb at 2.00 Å, 3 Li at 2.08–2.29 Å, 2 Mn at 2.20–2.26 Å
O ×1; neighbours 1 Nb at 2.00 Å, 3 Li at 2.04–2.23 Å, 2 Mn at 2.16–2.22 Å
O ×1; neighbours 1 Nb at 1.94 Å, 2 Li at 2.06–2.12 Å, 2 Mn at 2.16–2.19 Å
O ×1; neighbours 2 Mn at 2.01–2.18 Å, 1 Nb at 2.09 Å, 3 Li at 2.11–2.17 Å
O ×1; neighbours 1 Nb at 1.97 Å, 2 Li at 2.05–2.23 Å, 2 Mn at 2.15 Å
O ×1; neighbours 2 Mn at 1.99–2.26 Å, 1 Nb at 2.02 Å, 3 Li at 2.12–2.28 Å
O ×1; neighbours 1 Nb at 1.93 Å, 2 Li at 2.05–2.17 Å, 2 Mn at 2.15–2.18 Å
O ×1; neighbours 2 Mn at 1.98–2.20 Å, 3 Li at 2.08–2.30 Å, 1 Nb at 2.11 Å
O ×1; neighbours 2 Mn at 1.98–2.18 Å, 1 Nb at 2.03 Å, 3 Li at 2.14–2.43 Å
O ×1; neighbours 1 Nb at 2.02 Å, 3 Li at 2.02–2.14 Å, 2 Mn at 2.18 Å
Volume 156.3 Å³ per formula unit, formation energy -37.08 eV per formula unit

### ZnCoP2O7
Space group P-1 (No. 2), 22 atoms in the conventional cell
Cell: a = 6.128 Å, b = 6.352 Å, c = 6.649 Å, α = 67.90 °, β = 79.03 °, γ = 80.98 °
Zn ×2; neighbours 5 O at 2.03–2.13 Å
Co ×2; neighbours 6 O at 2.02–2.32 Å
P ×2; neighbours 4 O at 1.51–1.57 Å
P ×2; neighbours 4 O at 1.49–1.62 Å
O ×2; neighbours 2 P at 1.57–1.62 Å
O ×2; neighbours 1 P at 1.53 Å, 1 Co at 2.04 Å, 1 Zn at 2.13 Å
O ×2; neighbours 1 P at 1.54 Å, 1 Zn at 2.03 Å, 1 Co at 2.32 Å
O ×2; neighbours 1 P at 1.49 Å, 1 Co at 2.02 Å
O ×2; neighbours 1 P at 1.52 Å, 2 Zn at 2.04–2.11 Å
O ×2; neighbours 1 P at 1.51 Å, 2 Co at 2.03–2.14 Å
O ×2; neighbours 1 P at 1.52 Å, 1 Co at 2.08 Å, 1 Zn at 2.09 Å
Volume 117.2 Å³ per formula unit, formation energy -24.74 eV per formula unit

### FeMo6Se8
Space group R-3 (No. 148), 45 atoms in the conventional cell
Cell: a = 9.531 Å, c = 11.131 Å
Fe ×3; neighbours 8 Se at 2.44–3.10 Å
Mo ×18; neighbours 5 Se at 2.53–2.65 Å, 4 Mo at 2.69–2.74 Å
Se ×18; neighbours 4 Mo at 2.53–2.65 Å, 1 Fe at 3.10 Å
Se ×6; neighbours 1 Fe at 2.44 Å, 3 Mo at 2.53 Å
Volume 291.9 Å³ per formula unit, formation energy -7.50 eV per formula unit

### Mn3Bi
Space group Cmmm (No. 65), 8 atoms in the conventional cell
Cell: a = 5.841 Å, b = 8.184 Å, c = 3.197 Å
Mn ×2; neighbours 2 Bi at 2.92 Å, 10 Mn at 2.98–3.20 Å
Mn ×4; neighbours 8 Mn at 2.92–3.20 Å, 4 Bi at 2.98 Å
Bi ×2; neighbours 10 Mn at 2.92–2.98 Å, 2 Bi at 3.20 Å
Volume 76.4 Å³ per formula unit, formation energy 1.24 eV per formula unit

### NiFe2O4
Space group Imma (No. 74), 28 atoms in the conventional cell
Cell: a = 5.871 Å, b = 5.895 Å, c = 8.288 Å
Fe ×4; neighbours 4 O at 1.88–1.90 Å
Fe ×4; neighbours 6 O at 1.99–2.02 Å
Ni ×4; neighbours 6 O at 2.04 Å
O ×8; neighbours 2 Fe at 1.88–1.99 Å, 2 Ni at 2.04 Å
O ×8; neighbours 3 Fe at 1.90–2.02 Å, 1 Ni at 2.05 Å
Volume 71.7 Å³ per formula unit, formation energy -11.28 eV per formula unit